## Crystal structures (computed, from a machine-learned potential, ±0.03 eV per atom)

### BaNdMn2O5
Space group P4/mmm (No. 123), 9 atoms in the conventional cell
Cell: a = 3.953 Å, c = 7.667 Å
Ba ×1 at 0.0000 0.0000 0.5000; neighbours 12 O at 2.80–3.08 Å
Nd ×1 at 0.0000 0.0000 0.0000; neighbours 8 O at 2.46 Å
Mn ×2 at 0.5000 0.5000 0.2379; neighbours 5 O at 2.01 Å
O ×4 at 0.5000 0.0000 0.8081; neighbours 2 Mn at 2.01 Å, 2 Nd at 2.46 Å, 2 Ba at 3.08 Å
O ×1 at 0.5000 0.5000 0.5000; neighbours 2 Mn at 2.01 Å, 4 Ba at 2.80 Å
Volume 119.8 Å³ per formula unit, formation energy -25.34 eV per formula unit

---

### Ba5Nd8Mn4O21
Space group I4/m (No. 87), 76 atoms in the conventional cell
Cell: a = 14.152 Å, c = 5.851 Å
Ba ×8 at 0.9682 0.6366 0.5000; neighbours 10 O at 2.64–3.28 Å
Ba ×2 at 0.5000 0.5000 0.5000; neighbours 10 O at 2.93–2.99 Å
Nd ×8 at 0.0888 0.8565 0.5000; neighbours 7 O at 2.37–2.47 Å
Nd ×8 at 0.2518 0.6674 0.5000; neighbours 7 O at 2.33–2.63 Å
Mn ×8 at 0.9590 0.2522 0.0000; neighbours 5 O at 2.04–2.17 Å
O ×16 at 0.8526 0.2606 0.2465; neighbours 1 Mn at 2.09 Å, 3 Nd at 2.33–2.42 Å, 2 Ba at 3.28 Å
O ×16 at 0.6786 0.4537 0.2525; neighbours 1 Mn at 2.17 Å, 3 Nd at 2.39–2.47 Å, 2 Ba at 2.99–3.01 Å
O ×8 at 0.8763 0.4671 0.5000; neighbours 1 Mn at 2.04 Å, 1 Nd at 2.63 Å, 4 Ba at 2.64–2.93 Å
O ×2 at 0.5000 0.5000 0.0000; neighbours 4 Nd at 2.39 Å, 2 Ba at 2.93 Å
Volume 585.9 Å³ per formula unit, formation energy -121.43 eV per formula unit

* * *

## Crystal structures (±3 kJ/mol per atom)

### Ba4NdMn3O12
Space group R-3m (No. 166), 60 atoms in the conventional cell
Cell: a = 5.777 Å, c = 28.544 Å
Ba ×6; neighbours 12 O at 2.89–3.03 Å
Ba ×6; neighbours 12 O at 2.81–3.15 Å
Nd ×3; neighbours 6 O at 2.19 Å
Mn ×6; neighbours 6 O at 1.85–1.96 Å, 1 Mn at 2.48 Å
Mn ×3; neighbours 6 O at 1.90 Å, 2 Mn at 2.48 Å
O ×18; neighbours 1 Mn at 1.85 Å, 1 Nd at 2.19 Å, 4 Ba at 2.90–3.15 Å
O ×18; neighbours 2 Mn at 1.90–1.96 Å, 4 Ba at 2.81–2.90 Å
Volume 275.0 Å³ per formula unit, formation energy -5231 kJ/mol

---

### BaNd2Mn2O7
Space group I4/mmm (No. 139), 24 atoms in the conventional cell
Cell: a = 3.838 Å, c = 20.777 Å
Ba ×2; neighbours 12 O at 2.71–2.97 Å
Nd ×4; neighbours 9 O at 2.25–2.76 Å
Mn ×4; neighbours 6 O at 1.93–2.27 Å
O ×8; neighbours 2 Mn at 1.93 Å, 2 Nd at 2.47 Å, 2 Ba at 2.97 Å
O ×4; neighbours 5 Nd at 2.25–2.76 Å, 1 Mn at 2.27 Å
O ×2; neighbours 2 Mn at 2.05 Å, 4 Ba at 2.71 Å
Volume 153.1 Å³ per formula unit, formation energy -3477 kJ/mol